Relaxed crystal structure (calculated, from a machine-learned potential, ±0.03 eV per atom)

Li4Mn5O10
Space group P-1 (No. 2), 19 atoms in the conventional cell
Cell: a = 4.981 Å, b = 5.045 Å, c = 7.739 Å, α = 73.17 °, β = 75.32 °, γ = 79.78 °
Li ×2 at 0.2055 0.4985 0.6022; neighbours 6 O at 2.09–2.17 Å
Li ×2 at 0.6147 0.4998 0.8135; neighbours 6 O at 2.02–2.27 Å
Mn ×1 at 0.5000 0.0000 0.5000; neighbours 6 O at 1.90–1.93 Å, 2 Mn at 2.81 Å
Mn ×2 at 0.8999 0.9941 0.7011; neighbours 6 O at 1.88–2.28 Å, 2 Mn at 2.81 Å
Mn ×2 at 0.7022 0.9943 0.1002; neighbours 6 O at 1.89–2.25 Å, 1 Mn at 2.82 Å
O ×2 at 0.1737 0.2328 0.4389; neighbours 3 Mn at 1.91–2.28 Å, 3 Li at 2.14–2.16 Å
O ×2 at 0.2698 0.7986 0.7234; neighbours 3 Mn at 1.93–1.99 Å, 2 Li at 2.10–2.19 Å
O ×2 at 0.9648 0.2219 0.8373; neighbours 3 Mn at 1.88–2.24 Å, 2 Li at 2.05–2.17 Å
O ×2 at 0.5692 0.2298 0.6359; neighbours 3 Mn at 1.90–2.25 Å, 3 Li at 2.09–2.27 Å
O ×2 at 0.6243 0.7749 0.9562; neighbours 3 Mn at 1.89–2.21 Å, 2 Li at 2.02–2.14 Å
Volume 178.9 Å³ per formula unit, formation energy -40.65 eV per formula unit

* * *

Relaxed crystal structures (±3 kJ/mol per atom)

### Li7Mn17O32
Space group I-4 (No. 82), 112 atoms in the conventional cell
Cell: a = 8.081 Å, c = 17.215 Å
Li ×8 at 0.2435 0.2504 0.3735
Li ×2 at 0.5000 0.5000 0.5000
Li ×2 at 0.0000 0.5000 0.7500
Li ×2 at 0.5000 0.0000 0.7500
Mn ×8 at 0.6222 0.6242 0.6838
Mn ×8 at 0.6268 0.3713 0.8064
Mn ×8 at 0.3764 0.1267 0.5599
Mn ×8 at 0.6207 0.1235 0.4329
Mn ×2 at 0.0000 0.0000 0.5000
O ×8 at 0.6087 0.3893 0.6830
O ×8 at 0.6144 0.1136 0.5464
O ×8 at 0.3884 0.1085 0.4334
O ×8 at 0.3670 0.8603 0.3213
O ×8 at 0.3658 0.6384 0.4285
O ×8 at 0.1425 0.6366 0.3148
O ×8 at 0.8884 0.1151 0.7038
O ×8 at 0.8612 0.8570 0.5672
Volume 562.1 Å³ per formula unit, formation energy -11272 kJ/mol

---

### Li13Mn8O24
Space group C2 (No. 5), 90 atoms in the conventional cell
Cell: a = 4.911 Å, b = 8.442 Å, c = 18.881 Å, β = 95.74 °
Li ×4 at 0.7426 0.2499 0.2488
Li ×4 at 0.3770 0.7531 0.6251
Li ×2 at 0.5000 0.2591 0.5000
Li ×2 at 0.5000 0.3998 0.0000
Li ×2 at 0.5000 0.7497 0.0000
Li ×4 at 0.7452 0.0932 0.7506
Li ×4 at 0.7543 0.9054 0.2494
Li ×2 at 0.5000 0.5976 0.5000
Li ×2 at 0.5000 0.0994 0.0000
Mn ×4 at 0.6265 0.0810 0.3743
Mn ×4 at 0.1247 0.0814 0.8757
Mn ×4 at 0.1304 0.9174 0.3745
Mn ×4 at 0.6247 0.9177 0.8757
O ×4 at 0.2829 0.7465 0.4296
O ×4 at 0.4633 0.2493 0.3160
O ×4 at 0.2719 0.2495 0.9338
O ×4 at 0.5718 0.9264 0.6827
O ×4 at 0.4813 0.7495 0.8182
O ×4 at 0.6764 0.0739 0.5726
O ×4 at 0.0826 0.9370 0.1810
O ×4 at 0.1655 0.9301 0.5710
O ×4 at 0.1653 0.0615 0.0677
O ×4 at 0.6652 0.9376 0.0677
O ×4 at 0.0735 0.0703 0.6826
O ×4 at 0.5826 0.0620 0.1810
Volume 389.5 Å³ per formula unit, formation energy -8734 kJ/mol